Crystal structure (computed, ±1.2 kcal/mol per atom)

### Ba20Hg103
Space group F-43m (No. 216), 492 atoms in the conventional cell
Cell: a = 23.228 Å
Ba ×16 at 0.6540 0.6540 0.3460
Ba ×16 at 0.4065 0.4065 0.5935
Ba ×24 at 0.7500 0.7500 0.9321
Ba ×24 at 0.0000 0.0000 0.8025
Hg ×96 at 0.7197 0.5150 0.3685
Hg ×48 at 0.6356 0.5435 0.4565
Hg ×48 at 0.2520 0.6022 0.3978
Hg ×48 at 0.7970 0.6109 0.3891
Hg ×16 at 0.0534 0.0534 0.9466
Hg ×16 at 0.9272 0.9272 0.0728
Hg ×16 at 0.7964 0.7964 0.2036
Hg ×16 at 0.2006 0.2006 0.7994
Hg ×16 at 0.3239 0.3239 0.6761
Hg ×48 at 0.0060 0.6483 0.3517
Hg ×24 at 0.7500 0.7500 0.0832
Hg ×4 at 0.5000 0.5000 0.5000
Hg ×16 at 0.1287 0.1287 0.8713
Volume 3133.2 Å³ per formula unit, formation energy -1155 kcal/mol